Polymorphs of YLuO3 (computed, from a machine-learned potential, ±0.8 kcal/mol)

1) Pnma, 66.8 Å³ per formula unit, energy above the lowest 0.0 kcal/mol; a = 5.843 Å, b = 8.224 Å, c = 5.561 Å
   Y (0.942, 0.250, 0.022): 8 O at 2.23–3.04 Å
   Lu (0.500, 0.500, 0.000): 6 O at 2.16–2.26 Å
   O (0.424, 0.750, 0.147): 2 Y at 2.23–2.33 Å, 2 Lu at 2.26 Å
   O (0.191, 0.079, 0.187): 2 Lu at 2.16–2.18 Å, 3 Y at 2.23–3.04 Å

2) P6_3/mmc, 72.7 Å³ per formula unit, energy above the lowest 1.3 kcal/mol; a = 3.644 Å, c = 12.641 Å
   Y (0.000, 0.000, 0.500): 8 O at 2.32–3.16 Å
   Lu (0.667, 0.333, 0.750): 5 O at 2.10–2.17 Å
   O (0.667, 0.333, 0.578): 1 Lu at 2.17 Å, 3 Y at 2.32 Å
   O (0.000, 0.000, 0.750): 3 Lu at 2.10 Å, 2 Y at 3.16 Å

Polymorphs of YMn2O4 (±1.1 kcal/mol)

1) I4_1/a, 77.5 Å³ per formula unit, relative energy 3.0 kcal/mol
   Y: 8 O at 2.34–2.40 Å
   Mn: 4 O at 1.90–1.93 Å
   O: 2 Mn at 1.90–1.93 Å, 2 Y at 2.34–2.40 Å
2) C2/c, 81.8 Å³ per formula unit, relative energy 0.0 kcal/mol
   Y: 8 O at 2.21–2.90 Å
   Mn: 6 O at 2.14–2.29 Å
   Mn: 6 O at 1.91–2.34 Å
   O: 3 Mn at 1.98–2.29 Å, 2 Y at 2.24–2.46 Å
   O: 3 Mn at 1.91–2.34 Å, 2 Y at 2.21–2.90 Å
3) C2/c, 89.5 Å³ per formula unit, relative energy 5.1 kcal/mol
   Y: 6 O at 2.21–2.25 Å
   Mn: 4 O at 2.06–2.12 Å
   Mn: 6 O at 1.95–2.38 Å
   O: 3 Mn at 1.96–2.38 Å, 1 Y at 2.23 Å
   O: 2 Mn at 1.95–2.06 Å, 2 Y at 2.21–2.25 Å

Polymorphs of YMoO3 (±0.8 kcal/mol)

1) Pnma, 60.1 Å³ per formula unit, relative energy 7.3 kcal/mol
   Y: 8 O at 2.21–2.76 Å
   Mo: 6 O at 2.09 Å
   O: 2 Mo at 2.09 Å, 2 to 3 Y at 2.21–2.76 Å

2) Cmc2_1, 63.7 Å³ per formula unit, relative energy 0.0 kcal/mol
   Y: 7 O at 2.23–2.42 Å
   Mo: 5 O at 1.89–2.43 Å, 2 Mo at 2.45–2.52 Å
   O: 1 to 3 Mo at 1.89–2.43 Å, 1 to 3 Y at 2.23–2.42 Å

3) R3, 64.3 Å³ per formula unit, relative energy 38.2 kcal/mol
   Y: 6 O at 2.31 Å
   Mo: 6 O at 2.09 Å
   O: 2 Mo at 2.09 Å, 2 Y at 2.31 Å

Polymorphs of YMoW2O8 (±1.9 kcal/mol)

1) P2/c, 141.6 Å³ per formula unit, energy above the lowest 0.0 kcal/mol; a = 5.099 Å, b = 5.625 Å, c = 10.825 Å, β = 114.2 °
   Y (0.500, 0.671, 0.750): 6 O at 2.20–2.26 Å
   Mo (0.000, 0.358, 0.750): 6 O at 2.05–2.12 Å
   W (0.286, 0.136, 0.509): 6 O at 1.87–2.12 Å, 1 W at 2.73 Å
   O (0.766, 0.359, 0.866): 1 W at 1.95 Å, 1 Mo at 2.05 Å, 1 Y at 2.26 Å
   O (0.298, 0.876, 0.375): 2 W at 1.97–2.07 Å, 1 Mo at 2.05 Å
   O (0.253, 0.631, 0.879): 1 W at 1.87 Å, 1 Mo at 2.12 Å, 1 Y at 2.25 Å
   O (0.833, 0.887, 0.906): 2 W at 1.91–2.12 Å, 1 Y at 2.20 Å

2) P-1, 138.0 Å³ per formula unit, energy above the lowest 23.5 kcal/mol; a = 5.073 Å, b = 5.324 Å, c = 5.913 Å, α = 111.7 °, β = 107.7 °, γ = 94.6 °
   Y (0.000, 0.000, 0.000): 8 O at 2.16–2.45 Å
   Mo (0.500, 0.500, 0.000): 6 O at 2.10–2.15 Å
   W (0.237, 0.798, 0.494): 6 O at 1.86–2.13 Å
   O (0.262, 0.698, 0.772): 1 W at 1.88 Å, 1 Mo at 2.15 Å, 1 Y at 2.45 Å
   O (0.245, 0.485, 0.219): 1 W at 1.86 Å, 1 Mo at 2.10 Å, 1 Y at 2.43 Å
   O (0.145, 0.169, 0.724): 2 W at 2.04–2.13 Å, 1 Mo at 2.14 Å, 1 Y at 2.39 Å
   O (0.366, 0.026, 0.320): 2 W at 1.93–2.04 Å, 1 Y at 2.16 Å